## Crystal structures (calculated, ±0.03 eV/atom)

### NaCl7
Space group Pm-3 (No. 200), 8 atoms in the conventional cell
Cell: a = 5.900 Å
Na ×1 at 0.0000 0.0000 0.0000; neighbours 12 Cl at 3.12 Å
Cl ×1 at 0.5000 0.5000 0.5000
Cl ×6 at 0.0000 0.1702 0.5000; neighbours 1 Cl at 2.01 Å, 2 Na at 3.12 Å
Volume 205.4 Å³ per formula unit, formation energy -0.338 eV/atom

---

### Na2Cl
Space group P2_1/m (No. 11), 6 atoms in the conventional cell
Cell: a = 3.885 Å, b = 5.565 Å, c = 7.939 Å, β = 90.27 °
Na ×2 at 0.2525 0.2500 0.3799; neighbours 2 Cl at 2.89 Å
Na ×2 at 0.7514 0.7500 0.1318; neighbours 4 Cl at 2.73–2.79 Å
Cl ×2 at 0.2492 0.7500 0.8896; neighbours 6 Na at 2.73–2.89 Å
Volume 85.8 Å³ per formula unit, formation energy -1.299 eV/atom

---

### NaCl3
Space group P1 (No. 1), 8 atoms in the conventional cell
Cell: a = 3.801 Å, b = 7.333 Å, c = 7.729 Å, α = 102.63 °, β = 91.00 °, γ = 97.08 °
Na ×1 at 0.0038 0.0622 0.5000; neighbours 6 Cl at 2.69–3.25 Å
Na ×1 at 0.0040 0.0615 0.9999; neighbours 6 Cl at 2.69–3.26 Å
Cl ×1 at 0.8978 0.6071 0.8978; neighbours 1 Cl at 1.99 Å, 1 Na at 3.22 Å
Cl ×1 at 0.4997 0.0354 0.2432; neighbours 4 Na at 2.69–2.75 Å
Cl ×1 at 0.4992 0.4272 0.4321; neighbours 1 Cl at 2.02 Å, 1 Na at 3.22 Å
Cl ×1 at 0.0906 0.5210 0.1031; neighbours 1 Cl at 1.99 Å, 1 Na at 3.26 Å
Cl ×1 at 0.5086 0.0891 0.7568; neighbours 4 Na at 2.69–2.75 Å
Cl ×1 at 0.4963 0.6965 0.5671; neighbours 1 Cl at 2.02 Å, 1 Na at 3.25 Å
Volume 104.2 Å³ per formula unit, formation energy -1.080 eV/atom

---

### Na3Cl2
Space group P4/m (No. 83), 10 atoms in the conventional cell
Cell: a = 8.068 Å, c = 3.622 Å
Na ×4 at 0.3665 0.8284 0.5000; neighbours 6 Cl at 2.83–3.36 Å
Na ×1 at 0.0000 0.0000 0.5000; neighbours 8 Cl at 3.06 Å
Na ×1 at 0.5000 0.5000 0.0000; neighbours 2 Na at 3.62 Å
Cl ×4 at 0.2920 0.0881 0.0000; neighbours 8 Na at 2.83–3.36 Å
Volume 117.9 Å³ per formula unit, formation energy -1.458 eV/atom

---

### NaCl
Space group Pm-3m (No. 221), 2 atoms in the conventional cell
Cell: a = 3.442 Å
Na ×1 at 0.5000 0.5000 0.5000; neighbours 8 Cl at 2.98 Å
Cl ×1 at 0.0000 0.0000 0.0000; neighbours 8 Na at 2.98 Å
Volume 40.8 Å³ per formula unit, formation energy -1.976 eV/atom
Same arrangement of atoms: ThSe, EuS, CsBr, CsS

---

### Na3Cl2
Space group P2/m (No. 10), 5 atoms in the conventional cell
Cell: a = 3.465 Å, b = 3.450 Å, c = 10.244 Å, β = 99.73 °
Na ×1 at 0.0000 0.0000 0.5000; neighbours 8 Cl at 2.99 Å
Na ×2 at 0.1676 0.0000 0.8343; neighbours 4 Cl at 2.94 Å
Cl ×2 at 0.5849 0.5000 0.6712; neighbours 8 Na at 2.94–3.00 Å
Volume 120.7 Å³ per formula unit, formation energy -1.527 eV/atom